Relaxed crystal structures (calculated, ±4 kJ/mol per atom)

Ba2InTaO6
Space group Fm-3m (No. 225), 40 atoms in the conventional cell
Cell: a = 8.255 Å
Ba ×8 at 0.2500 0.2500 0.7500; neighbours 12 O at 2.92 Å
Ta ×4 at 0.5000 0.5000 0.5000; neighbours 6 O at 1.98 Å
In ×4 at 0.5000 0.0000 0.5000; neighbours 6 O at 2.14 Å
O ×24 at 0.0000 0.0000 0.7402; neighbours 1 Ta at 1.98 Å, 1 In at 2.14 Å, 4 Ba at 2.92 Å
Volume 140.6 Å³ per formula unit, formation energy -2942 kJ/mol

Ba3In2UO9
Space group P-3m1 (No. 164), 15 atoms in the conventional cell
Cell: a = 5.973 Å, c = 7.372 Å
Ba ×1 at 0.0000 0.0000 0.5000; neighbours 12 O at 2.99–3.01 Å
Ba ×2 at 0.6667 0.3333 0.8026; neighbours 12 O at 2.82–3.18 Å
U ×1 at 0.0000 0.0000 0.0000; neighbours 6 O at 2.07 Å
In ×2 at 0.6667 0.3333 0.3394; neighbours 6 O at 2.09–2.19 Å
O ×6 at 0.6739 0.8370 0.8381; neighbours 1 U at 2.07 Å, 1 In at 2.19 Å, 4 Ba at 3.00–3.18 Å
O ×3 at 0.0000 0.5000 0.5000; neighbours 2 In at 2.09 Å, 4 Ba at 2.82–2.99 Å
Volume 227.8 Å³ per formula unit, formation energy -4217 kJ/mol

Ba2InV3O11
Space group P2_1/c (No. 14), 68 atoms in the conventional cell
Cell: a = 12.167 Å, b = 7.676 Å, c = 10.920 Å, β = 105.24 °
Ba ×4 at 0.7179 0.7343 0.5444; neighbours 12 O at 2.71–3.29 Å
Ba ×4 at 0.9462 0.2622 0.6069; neighbours 11 O at 2.73–3.17 Å
V ×4 at 0.5885 0.2561 0.5276; neighbours 4 O at 1.66–1.82 Å
V ×4 at 0.8197 0.4910 0.8241; neighbours 4 O at 1.66–1.80 Å
V ×4 at 0.7997 0.0281 0.8157; neighbours 4 O at 1.66–1.80 Å
In ×4 at 0.5176 0.5040 0.7660; neighbours 6 O at 2.12–2.22 Å
O ×4 at 0.6882 0.5847 0.7794; neighbours 1 V at 1.70 Å, 1 In at 2.13 Å, 2 Ba at 2.92–3.14 Å
O ×4 at 0.3398 0.4599 0.7236; neighbours 1 V at 1.72 Å, 1 In at 2.12 Å, 2 Ba at 3.19–3.29 Å
O ×4 at 0.8305 0.2569 0.8351; neighbours 2 V at 1.80 Å, 2 Ba at 2.93–3.17 Å
O ×4 at 0.1155 0.0645 0.5323; neighbours 1 V at 1.66 Å, 3 Ba at 2.84–2.93 Å
O ×4 at 0.1051 0.0661 0.7734; neighbours 1 V at 1.68 Å, 3 Ba at 2.73–2.83 Å
O ×4 at 0.4955 0.1360 0.9098; neighbours 1 V at 1.69 Å, 1 In at 2.14 Å, 1 Ba at 2.87 Å
O ×4 at 0.5989 0.0524 0.4646; neighbours 1 V at 1.73 Å, 1 In at 2.18 Å, 1 Ba at 2.86 Å
O ×4 at 0.7143 0.3545 0.5627; neighbours 1 V at 1.66 Å, 2 Ba at 2.82–2.92 Å
O ×4 at 0.5257 0.2584 0.6612; neighbours 1 V at 1.82 Å, 2 In at 2.22 Å, 1 Ba at 3.21 Å
O ×4 at 0.1393 0.4574 0.7939; neighbours 1 V at 1.66 Å, 3 Ba at 2.73–3.07 Å
O ×4 at 0.1268 0.4384 0.5474; neighbours 1 V at 1.68 Å, 3 Ba at 2.71–2.85 Å
Volume 246.0 Å³ per formula unit, formation energy -4435 kJ/mol